Relaxed crystal structures (computed, machine-learned potential, ±0.05 eV per atom)

Mg14SiBi
Space group P-6m2 (No. 187), 16 atoms in the conventional cell
Cell: a = 6.298 Å, c = 10.336 Å
Mg ×3 at 0.6614 0.8307 0.0000; neighbours 10 Mg at 3.07–3.20 Å, 2 Si at 3.15 Å
Mg ×3 at 0.6678 0.8339 0.5000; neighbours 10 Mg at 3.14–3.26 Å, 2 Bi at 3.15 Å
Mg ×6 at 0.8335 0.1665 0.2379; neighbours 1 Si at 3.06 Å, 10 Mg at 3.07–3.26 Å, 1 Bi at 3.26 Å
Mg ×2 at 0.3333 0.6667 0.2510; neighbours 12 Mg at 3.15 Å
Si ×1 at 0.6667 0.3333 0.0000; neighbours 12 Mg at 3.06–3.15 Å
Bi ×1 at 0.6667 0.3333 0.5000; neighbours 12 Mg at 3.15–3.26 Å
Volume 355.0 Å³ per formula unit, formation energy 0.06 eV per formula unit

---

Mg64Si32Bi
Space group Pm-3m (No. 221), 97 atoms in the conventional cell
Cell: a = 12.697 Å
Mg ×8 at 0.3759 0.3759 0.6241; neighbours 4 Si at 2.71–2.74 Å, 6 Mg at 3.15–3.19 Å
Mg ×24 at 0.3757 0.3757 0.1249; neighbours 4 Si at 2.74 Å, 6 Mg at 3.16–3.19 Å
Mg ×24 at 0.1256 0.3775 0.1256; neighbours 4 Si at 2.74–2.78 Å, 6 Mg at 3.10–3.19 Å
Mg ×8 at 0.8668 0.8668 0.1332; neighbours 4 Si at 2.62–2.84 Å, 1 Bi at 2.93 Å, 6 Mg at 3.10–3.38 Å
Si ×8 at 0.2525 0.2525 0.7475; neighbours 8 Mg at 2.62–2.78 Å
Si ×6 at 0.0000 0.0000 0.7468; neighbours 8 Mg at 2.75–2.84 Å, 1 Bi at 3.21 Å
Si ×12 at 0.0000 0.5000 0.7492; neighbours 8 Mg at 2.74 Å
Si ×6 at 0.5000 0.5000 0.7498; neighbours 8 Mg at 2.74 Å
Bi ×1 at 0.0000 0.0000 0.0000; neighbours 8 Mg at 2.93 Å, 6 Si at 3.21 Å
Volume 2047.1 Å³ per formula unit, formation energy -16.30 eV per formula unit

---

Mg2SmBi2
Space group P-3m1 (No. 164), 5 atoms in the conventional cell
Cell: a = 4.761 Å, c = 7.801 Å
Sm ×1 at 0.0000 0.0000 0.0000; neighbours 6 Bi at 3.37 Å, 6 Mg at 3.99 Å, 6 Sm at 4.76 Å
Mg ×2 at 0.3333 0.6667 0.3712; neighbours 4 Bi at 2.91–2.95 Å, 3 Mg at 3.40 Å, 3 Sm at 3.99 Å
Bi ×2 at 0.3333 0.6667 0.7494; neighbours 4 Mg at 2.91–2.95 Å, 3 Sm at 3.37 Å
Volume 153.1 Å³ per formula unit, formation energy -3.56 eV per formula unit

---

Mg14SnBi
Space group P-6m2 (No. 187), 16 atoms in the conventional cell
Cell: a = 6.369 Å, c = 10.445 Å
Mg ×3 at 0.6636 0.8318 0.0000; neighbours 10 Mg at 3.15–3.21 Å, 2 Sn at 3.18 Å
Mg ×3 at 0.6658 0.8329 0.5000; neighbours 10 Mg at 3.18–3.23 Å, 2 Bi at 3.18 Å
Mg ×6 at 0.8366 0.1634 0.2453; neighbours 10 Mg at 3.12–3.25 Å, 1 Sn at 3.17 Å, 1 Bi at 3.25 Å
Mg ×2 at 0.3333 0.6667 0.2508; neighbours 12 Mg at 3.18 Å
Sn ×1 at 0.6667 0.3333 0.0000; neighbours 12 Mg at 3.17 Å
Bi ×1 at 0.6667 0.3333 0.5000; neighbours 12 Mg at 3.18–3.25 Å
Volume 367.0 Å³ per formula unit, formation energy -0.78 eV per formula unit

---

SrMg6Bi
Space group P1 (No. 1), 8 atoms in the conventional cell
Cell: a = 4.943 Å, b = 6.559 Å, c = 6.827 Å, α = 106.31 °, β = 90.15 °, γ = 90.03 °
Sr ×1 at 0.0005 0.1459 0.4308; neighbours 11 Mg at 3.33–3.67 Å, 2 Bi at 3.39 Å
Mg ×1 at 0.0010 0.6816 0.7885; neighbours 7 Mg at 2.95–3.51 Å, 2 Bi at 3.05 Å, 1 Sr at 3.67 Å
Mg ×1 at 0.9975 0.1498 0.9381; neighbours 6 Mg at 2.95–3.50 Å, 2 Sr at 3.37–3.46 Å, 2 Bi at 3.40–3.44 Å
Mg ×1 at 0.9997 0.6179 0.2606; neighbours 9 Mg at 2.98–3.51 Å, 2 Sr at 3.33–3.60 Å
Mg ×1 at 0.5001 0.8490 0.0886; neighbours 10 Mg at 3.18–3.51 Å, 1 Bi at 3.21 Å, 2 Sr at 3.57 Å
Mg ×1 at 0.4988 0.3521 0.1839; neighbours 7 Mg at 2.98–3.50 Å, 1 Bi at 3.09 Å, 2 Sr at 3.47 Å
Mg ×1 at 0.5009 0.8055 0.5637; neighbours 7 Mg at 3.13–3.51 Å, 1 Bi at 3.25 Å, 2 Sr at 3.61 Å
Bi ×1 at 0.5014 0.3983 0.7458; neighbours 7 Mg at 3.05–3.44 Å, 2 Sr at 3.39 Å
Volume 212.4 Å³ per formula unit, formation energy -0.77 eV per formula unit

---

SrMg6Bi
Space group Amm2 (No. 38), 16 atoms in the conventional cell
Cell: a = 5.223 Å, b = 6.303 Å, c = 13.011 Å
Sr ×2 at 0.5000 0.0000 0.1907; neighbours 2 Bi at 3.21 Å, 10 Mg at 3.41–3.74 Å
Mg ×4 at 0.5000 0.2556 0.4284; neighbours 8 Mg at 3.08–3.33 Å, 1 Bi at 3.22 Å, 2 Sr at 3.49–3.74 Å
Mg ×4 at 0.0000 0.7572 0.0657; neighbours 6 Mg at 3.06–3.51 Å, 2 Bi at 3.23 Å, 2 Sr at 3.44 Å
Mg ×2 at 0.0000 0.0000 0.3595; neighbours 8 Mg at 3.13–3.20 Å, 2 Sr at 3.41 Å
Mg ×2 at 0.0000 0.5000 0.3230; neighbours 8 Mg at 3.19–3.51 Å, 2 Bi at 3.51 Å
Bi ×2 at 0.5000 0.5000 0.1424; neighbours 2 Sr at 3.21 Å, 8 Mg at 3.22–3.51 Å
Volume 214.2 Å³ per formula unit, formation energy -0.67 eV per formula unit

---

SrMg14Bi
Space group Amm2 (No. 38), 32 atoms in the conventional cell
Cell: a = 10.580 Å, b = 6.444 Å, c = 11.530 Å
Sr ×2 at 0.5000 0.5000 0.6652; neighbours 2 Bi at 3.22 Å, 10 Mg at 3.30–3.39 Å
Mg ×2 at 0.0000 0.5000 0.6697; neighbours 12 Mg at 3.13–3.32 Å
Mg ×2 at 0.0000 0.0000 0.6730; neighbours 12 Mg at 3.13–3.37 Å
Mg ×4 at 0.5000 0.7571 0.4168; neighbours 8 Mg at 3.13–3.39 Å, 2 Bi at 3.19–3.42 Å, 2 Sr at 3.30 Å
Mg ×4 at 0.0000 0.7472 0.4167; neighbours 12 Mg at 3.11–3.37 Å
Mg ×8 at 0.2338 0.7513 0.5804; neighbours 10 Mg at 3.11–3.39 Å, 1 Bi at 3.36 Å, 1 Sr at 3.39 Å
Mg ×4 at 0.2399 0.0000 0.3363; neighbours 11 Mg at 3.16–3.37 Å, 1 Sr at 3.39 Å
Mg ×4 at 0.2551 0.5000 0.3365; neighbours 11 Mg at 3.21–3.37 Å, 1 Bi at 3.31 Å
Bi ×2 at 0.5000 0.0000 0.6575; neighbours 10 Mg at 3.19–3.42 Å, 2 Sr at 3.22 Å
Volume 393.0 Å³ per formula unit, formation energy -0.42 eV per formula unit

---

Mg14TiBi
Space group P-6m2 (No. 187), 16 atoms in the conventional cell
Cell: a = 6.362 Å, c = 10.254 Å
Mg ×3 at 0.6695 0.8348 0.0000; neighbours 10 Mg at 3.09–3.21 Å, 2 Ti at 3.18 Å
Mg ×3 at 0.6650 0.8325 0.5000; neighbours 10 Mg at 3.17–3.23 Å, 2 Bi at 3.18 Å
Mg ×6 at 0.8304 0.1696 0.2419; neighbours 1 Ti at 3.07 Å, 10 Mg at 3.09–3.24 Å, 1 Bi at 3.20 Å
Mg ×2 at 0.3333 0.6667 0.2474; neighbours 12 Mg at 3.14–3.18 Å
Ti ×1 at 0.6667 0.3333 0.0000; neighbours 12 Mg at 3.07–3.18 Å
Bi ×1 at 0.6667 0.3333 0.5000; neighbours 12 Mg at 3.18–3.20 Å
Volume 359.4 Å³ per formula unit, formation energy 0.16 eV per formula unit